# Crystal structures (calculated, ±0.03 eV/atom)

LaScS3O12
Space group P1 (No. 1), 102 atoms in the conventional cell
Cell: a = 8.900 Å, b = 8.977 Å, c = 23.688 Å, α = 89.24 °, β = 89.59 °, γ = 60.59 °
La: neighbours 6 to 7 O at 2.34–3.02 Å
Sc: neighbours 6 O at 2.04–2.11 Å
S: neighbours 4 O at 1.46–1.49 Å
O: neighbours 1 S at 1.46–1.49 Å, 0 to 1 Sc at 2.04–2.11 Å, 0 to 2 La at 2.34–3.02 Å
Volume 274.7 Å³ per formula unit, formation energy -2.367 eV/atom

La3TaSiS5O24
Space group P1 (No. 1), 102 atoms in the conventional cell
Cell: a = 8.909 Å, b = 9.159 Å, c = 23.095 Å, α = 88.65 °, β = 87.97 °, γ = 61.07 °
La: neighbours 6 to 9 O at 2.13–3.34 Å
Ta: neighbours 6 O at 1.80–2.13 Å
Si: neighbours 4 O at 1.57–1.72 Å
S: neighbours 4 O at 1.43–1.53 Å
O: neighbours 0 to 1 Si at 1.57–1.72 Å, 0 to 2 La at 2.13–3.34 Å, 0 to 1 S at 1.43–1.53 Å, 0 to 1 Ta at 1.80–2.13 Å
Volume 549.4 Å³ per formula unit, formation energy -2.415 eV/atom